## Crystal structure (calculated, ±0.03 eV/atom)

### Ga2Fe2S5
Space group P6_3/mmc (No. 194), 18 atoms in the conventional cell
Cell: a = 3.644 Å, c = 29.884 Å
Ga ×4; neighbours 4 S at 2.19–2.33 Å
Fe ×4; neighbours 6 S at 2.45–2.55 Å
S ×4; neighbours 1 Ga at 2.19 Å, 3 Fe at 2.45 Å
S ×4; neighbours 3 Ga at 2.33 Å
S ×2; neighbours 6 Fe at 2.55 Å
Volume 171.8 Å³ per formula unit, formation energy -0.705 eV/atom

* * *

## Crystal structures (±5 kJ/mol per atom)

W12PO43
Space group P1 (No. 1), 112 atoms in the conventional cell
Cell: a = 11.644 Å, b = 11.678 Å, c = 11.752 Å, α = 91.04 °, β = 90.73 °, γ = 90.29 °
P: neighbours 4 O at 1.53 Å
W: neighbours 6 O at 1.68–2.49 Å
O: neighbours 0 to 1 P at 1.53 Å, 0 to 3 W at 1.68–2.49 Å
Volume 798.8 Å³ per formula unit, formation energy -9625 kJ/mol

RbFeS2
Space group Immm (No. 71), 16 atoms in the conventional cell
Cell: a = 5.413 Å, b = 6.823 Å, c = 11.271 Å
Rb ×4 at 0.0000 0.5000 0.8261; neighbours 10 S at 3.30–4.08 Å
Fe ×4 at 0.2488 0.5000 0.5000; neighbours 4 S at 2.22–2.25 Å
S ×4 at 0.5000 0.5000 0.6588; neighbours 2 Fe at 2.25 Å, 4 Rb at 3.30–3.42 Å
S ×4 at 0.5000 0.7405 0.0000; neighbours 2 Fe at 2.22 Å, 6 Rb at 3.72–4.08 Å
Volume 104.1 Å³ per formula unit, formation energy -370 kJ/mol

RbMg6YO8
Space group P1 (No. 1), 16 atoms in the conventional cell
Cell: a = 4.013 Å, b = 4.146 Å, c = 12.863 Å, α = 90.27 °, β = 90.21 °, γ = 90.00 °
Rb ×1 at 0.4849 0.4933 0.9013; neighbours 5 O at 2.59–3.70 Å
Y ×1 at 0.9973 0.9960 0.0989; neighbours 5 O at 2.14–2.68 Å
Mg ×1 at 0.0018 0.0016 0.4845; neighbours 6 O at 2.01–2.29 Å
Mg ×1 at 0.5017 0.5015 0.4831; neighbours 6 O at 1.99–2.35 Å
Mg ×1 at 0.4999 0.9993 0.3265; neighbours 5 O at 2.02–2.10 Å
Mg ×1 at 0.5038 0.0038 0.6511; neighbours 5 O at 2.01–2.08 Å
Mg ×1 at 0.9996 0.4988 0.2929; neighbours 5 O at 1.96–2.08 Å
Mg ×1 at 0.0035 0.5041 0.6505; neighbours 5 O at 2.00–2.08 Å
O ×1 at 0.9997 0.9990 0.3076; neighbours 5 Mg at 2.02–2.28 Å, 1 Y at 2.68 Å
O ×1 at 0.0040 0.0043 0.6623; neighbours 5 Mg at 2.01–2.29 Å
O ×1 at 0.5000 0.4993 0.3281; neighbours 5 Mg at 1.99–2.07 Å
O ×1 at 0.5038 0.5041 0.6661; neighbours 5 Mg at 2.02–2.35 Å, 1 Rb at 3.03 Å
O ×1 at 0.4972 0.9949 0.0223; neighbours 2 Y at 2.23 Å, 2 Rb at 2.59 Å
O ×1 at 0.5018 0.0016 0.4896; neighbours 6 Mg at 2.01–2.10 Å
O ×1 at 0.9990 0.4966 0.1404; neighbours 1 Mg at 1.96 Å, 2 Y at 2.14 Å, 2 Rb at 3.65–3.70 Å
O ×1 at 0.0019 0.5018 0.4947; neighbours 5 Mg at 2.00–2.08 Å
Volume 214.0 Å³ per formula unit, formation energy -4468 kJ/mol

LuPt2Cd
Space group Fm-3m (No. 225), 16 atoms in the conventional cell
Cell: a = 6.597 Å
Lu ×4 at 0.0000 0.0000 0.0000; neighbours 8 Pt at 2.86 Å, 6 Cd at 3.30 Å, 12 Lu at 4.66 Å
Cd ×4 at 0.5000 0.0000 0.0000; neighbours 8 Pt at 2.86 Å, 6 Lu at 3.30 Å
Pt ×8 at 0.7500 0.7500 0.2500; neighbours 4 Lu at 2.86 Å, 4 Cd at 2.86 Å, 6 Pt at 3.30 Å
Volume 71.8 Å³ per formula unit, formation energy -329 kJ/mol
Same arrangement of atoms: HoRh2Sb, LuPd2Cd

Yb2HgTl
Space group Fm-3m (No. 225), 16 atoms in the conventional cell
Cell: a = 7.530 Å
Yb ×8 at 0.2500 0.2500 0.7500; neighbours 4 Tl at 3.26 Å, 4 Hg at 3.26 Å, 6 Yb at 3.77 Å
Tl ×4 at 0.0000 0.0000 0.5000; neighbours 8 Yb at 3.26 Å
Hg ×4 at 0.5000 0.5000 0.0000; neighbours 8 Yb at 3.26 Å
Volume 106.8 Å³ per formula unit, formation energy -228 kJ/mol
Same arrangement of atoms: LiMgCd2, Lu2RuAl

LiInSi
Space group F-43m (No. 216), 12 atoms in the conventional cell
Cell: a = 6.029 Å
Li ×4 at 0.0000 0.0000 0.0000; neighbours 4 Si at 2.61 Å, 4 In at 2.61 Å
In ×4 at 0.7500 0.2500 0.7500; neighbours 4 Li at 2.61 Å, 6 Si at 3.01 Å
Si ×4 at 0.2500 0.7500 0.2500; neighbours 4 Li at 2.61 Å, 6 In at 3.01 Å
Volume 54.8 Å³ per formula unit, formation energy 46 kJ/mol
Same arrangement of atoms: NbMnAs, HfNiSb, KSrSb, VFeSb